Crystal structures (calculated, ±0.7 kcal/mol per atom)

### AgLa5Ti2S5O7
Space group P1 (No. 1), 80 atoms in the conventional cell
Cell: a = 3.970 Å, b = 18.224 Å, c = 19.473 Å, α = 90.00 °, β = 89.98 °, γ = 89.98 °
La: neighbours 3 to 5 O at 2.33–2.63 Å, 3 to 5 S at 2.90–3.77 Å
Ti: neighbours 4 to 5 O at 1.80–2.18 Å, 1 to 2 S at 2.37–2.87 Å
Ag: neighbours 4 S at 2.46–2.64 Å
S: neighbours 0 to 2 Ag at 2.46–2.64 Å, 0 to 1 Ti at 2.37–2.87 Å, 2 to 6 La at 2.90–3.77 Å
O: neighbours 2 to 4 La at 2.33–2.63 Å, 0 to 2 Ti at 1.80–2.18 Å
Volume 352.2 Å³ per formula unit, formation energy -1369 kcal/mol

### AgLaTa2O7
Space group I-4m2 (No. 119), 22 atoms in the conventional cell
Cell: a = 3.878 Å, c = 21.403 Å
La ×2; neighbours 12 O at 2.65–2.74 Å
Ta ×4; neighbours 6 O at 1.79–2.24 Å
Ag ×2; neighbours 4 O at 2.35 Å
O ×4; neighbours 2 Ta at 1.98 Å, 2 La at 2.66 Å
O ×4; neighbours 2 Ta at 1.99 Å, 2 La at 2.65 Å
O ×4; neighbours 1 Ta at 1.79 Å, 2 Ag at 2.35 Å
O ×2; neighbours 2 Ta at 2.24 Å, 4 La at 2.74 Å
Volume 160.9 Å³ per formula unit, formation energy -735 kcal/mol
Same arrangement of atoms: NaLaNb2O7

### Ag2La2Ti3O10
Space group I4/mmm (No. 139), 34 atoms in the conventional cell
Cell: a = 3.834 Å, c = 28.418 Å
La ×4; neighbours 12 O at 2.52–2.86 Å
Ti ×4; neighbours 6 O at 1.74–2.29 Å
Ti ×2; neighbours 6 O at 1.91 Å
Ag ×4; neighbours 5 O at 2.28–2.71 Å
O ×4; neighbours 1 Ti at 1.74 Å, 5 Ag at 2.28–2.71 Å
O ×8; neighbours 2 Ti at 1.96 Å, 2 La at 2.52 Å
O ×4; neighbours 2 Ti at 1.91–2.29 Å, 4 La at 2.72 Å
O ×4; neighbours 2 Ti at 1.92 Å, 4 La at 2.86 Å
Volume 208.8 Å³ per formula unit, formation energy -1154 kcal/mol

### AgLaTiO4
Space group P4/nmm (No. 129), 14 atoms in the conventional cell
Cell: a = 3.722 Å, c = 13.283 Å
La ×2; neighbours 9 O at 2.39–2.68 Å
Ti ×2; neighbours 6 O at 1.75–2.71 Å
Ag ×2; neighbours 5 O at 2.32–2.64 Å
O ×2; neighbours 1 Ti at 1.75 Å, 5 Ag at 2.32–2.64 Å
O ×2; neighbours 5 La at 2.39–2.68 Å, 1 Ti at 2.71 Å
O ×4; neighbours 2 Ti at 1.93 Å, 2 La at 2.52 Å
Volume 92.0 Å³ per formula unit, formation energy -456 kcal/mol

---

Crystal structure (±0.05 eV/atom)

La2OsAg
Space group Fm-3m (No. 225), 16 atoms in the conventional cell
Cell: a = 7.297 Å
La ×8 at 0.2500 0.7500 0.2500; neighbours 4 Ag at 3.16 Å, 4 Os at 3.16 Å, 18 La at 3.65–5.16 Å
Ag ×4 at 0.0000 0.0000 0.5000; neighbours 8 La at 3.16 Å
Os ×4 at 0.5000 0.0000 0.5000; neighbours 8 La at 3.16 Å
Volume 97.1 Å³ per formula unit, formation energy -0.014 eV/atom